Relaxed crystal structures (computed, from a machine-learned potential, ±5 kJ/mol per atom)

### Ca2FeN2
Space group C2/m (No. 12), 20 atoms in the conventional cell
Cell: a = 10.877 Å, b = 4.935 Å, c = 6.802 Å, β = 120.85 °
Ca ×4; neighbours 5 N at 2.44–2.71 Å
Ca ×4; neighbours 4 N at 2.33–2.50 Å
Fe ×4; neighbours 3 N at 1.89–1.94 Å, 1 Fe at 2.41 Å
N ×4; neighbours 1 Fe at 1.89 Å, 5 Ca at 2.33–2.49 Å
N ×4; neighbours 2 Fe at 1.89–1.94 Å, 4 Ca at 2.44–2.71 Å
Volume 78.4 Å³ per formula unit, formation energy -358 kJ/mol

### La2ZnHg
Space group Fm-3m (No. 225), 16 atoms in the conventional cell
Cell: a = 7.618 Å
La ×8; neighbours 4 Hg at 3.30 Å, 4 Zn at 3.30 Å, 6 La at 3.81 Å
Zn ×4; neighbours 8 La at 3.30 Å
Hg ×4; neighbours 8 La at 3.30 Å
Volume 110.5 Å³ per formula unit, formation energy -172 kJ/mol

### MnTi3V2P6O24
Space group R3 (No. 146), 108 atoms in the conventional cell
Cell: a = 8.562 Å, c = 20.559 Å
Ti ×3; neighbours 6 O at 1.84–2.00 Å
Ti ×3; neighbours 6 O at 1.88–2.03 Å
Ti ×3; neighbours 6 O at 1.86–2.06 Å
Mn ×3; neighbours 6 O at 2.03–2.20 Å
V ×3; neighbours 6 O at 2.14 Å
V ×3; neighbours 6 O at 2.18–2.20 Å
P ×9; neighbours 4 O at 1.48–1.55 Å
P ×9; neighbours 4 O at 1.50–1.54 Å
O ×9; neighbours 1 P at 1.55 Å, 1 Ti at 1.86 Å
O ×9; neighbours 1 P at 1.55 Å, 1 Ti at 2.03 Å, 1 V at 2.15 Å
O ×9; neighbours 1 P at 1.48 Å, 1 Mn at 2.03 Å
O ×9; neighbours 1 P at 1.55 Å, 1 Ti at 2.00 Å, 1 V at 2.20 Å
O ×9; neighbours 1 P at 1.54 Å, 1 Ti at 1.88 Å
O ×9; neighbours 1 P at 1.50 Å, 1 V at 2.14 Å, 1 Mn at 2.20 Å
O ×9; neighbours 1 P at 1.54 Å, 1 Ti at 2.06 Å, 1 V at 2.18 Å
O ×9; neighbours 1 P at 1.53 Å, 1 Ti at 1.84 Å
Volume 435.1 Å³ per formula unit, formation energy -9363 kJ/mol

### Li4Mn3B4O12
Space group Pc (No. 7), 46 atoms in the conventional cell
Cell: a = 5.260 Å, b = 8.979 Å, c = 10.668 Å, β = 117.75 °
Li ×2; neighbours 4 O at 1.91–2.23 Å
Li ×2; neighbours 5 O at 2.02–2.12 Å
Li ×2; neighbours 5 O at 1.92–2.15 Å
Li ×2; neighbours 5 O at 1.96–2.16 Å
Mn ×2; neighbours 5 O at 1.86–2.01 Å
Mn ×2; neighbours 5 O at 2.01–2.20 Å
Mn ×2; neighbours 5 O at 1.90–2.03 Å
B ×2; neighbours 3 O at 1.36–1.39 Å
B ×2; neighbours 3 O at 1.34–1.41 Å
B ×2; neighbours 3 O at 1.38 Å
B ×2; neighbours 3 O at 1.36–1.40 Å
O ×2; neighbours 1 B at 1.38 Å, 1 Mn at 1.86 Å, 1 Li at 1.92 Å
O ×2; neighbours 1 B at 1.38 Å, 1 Mn at 1.94 Å, 2 Li at 2.03–2.12 Å
O ×2; neighbours 1 B at 1.38 Å, 3 Li at 2.08–2.23 Å, 1 Mn at 2.20 Å
O ×2; neighbours 1 B at 1.40 Å, 1 Mn at 1.91 Å, 2 Li at 1.96–2.02 Å
O ×2; neighbours 1 B at 1.36 Å, 2 Mn at 2.03–2.12 Å
O ×2; neighbours 1 B at 1.38 Å, 1 Mn at 1.90 Å, 1 Li at 2.04 Å
O ×2; neighbours 1 B at 1.39 Å, 2 Li at 1.92–2.06 Å, 1 Mn at 1.94 Å
O ×2; neighbours 1 B at 1.36 Å, 1 Mn at 2.01 Å, 2 Li at 2.02–2.09 Å
O ×2; neighbours 1 B at 1.34 Å, 2 Li at 1.91–2.16 Å, 1 Mn at 2.01 Å
O ×2; neighbours 1 B at 1.41 Å, 2 Mn at 1.96–2.08 Å, 1 Li at 2.09 Å
O ×2; neighbours 1 B at 1.40 Å, 1 Mn at 1.93 Å, 2 Li at 2.06–2.14 Å
O ×2; neighbours 1 B at 1.38 Å, 2 Mn at 1.95–2.09 Å, 1 Li at 2.06 Å
Volume 222.9 Å³ per formula unit, formation energy -5390 kJ/mol

### DyCr3S6
Space group Pmn2_1 (No. 31), 80 atoms in the conventional cell
Cell: a = 10.575 Å, b = 10.775 Å, c = 12.603 Å
Dy ×2; neighbours 8 S at 2.77–3.00 Å
Dy ×2; neighbours 8 S at 2.76–2.99 Å
Dy ×4; neighbours 8 S at 2.77–2.84 Å
Cr ×2; neighbours 6 S at 2.34–2.51 Å
Cr ×2; neighbours 6 S at 2.32–2.47 Å
Cr ×2; neighbours 6 S at 2.37–2.46 Å
Cr ×2; neighbours 6 S at 2.39–2.41 Å
Cr ×4; neighbours 6 S at 2.35–2.46 Å
Cr ×4; neighbours 6 S at 2.35–2.51 Å
Cr ×4; neighbours 6 S at 2.34–2.55 Å
Cr ×4; neighbours 6 S at 2.37–2.41 Å
S ×2; neighbours 3 Cr at 2.39 Å, 2 Dy at 2.89–3.00 Å
S ×2; neighbours 3 Cr at 2.34–2.37 Å
S ×2; neighbours 3 Cr at 2.35–2.41 Å
S ×2; neighbours 3 Cr at 2.37–2.47 Å, 2 Dy at 2.84–2.99 Å
S ×2; neighbours 3 Cr at 2.47–2.51 Å, 2 Dy at 2.80 Å
S ×2; neighbours 3 Cr at 2.38–2.46 Å, 2 Dy at 2.83 Å
S ×2; neighbours 3 Cr at 2.32–2.34 Å
S ×2; neighbours 3 Cr at 2.41 Å, 2 Dy at 2.77 Å
S ×4; neighbours 3 Cr at 2.35–2.41 Å, 1 Dy at 2.76 Å
S ×4; neighbours 3 Cr at 2.35–2.40 Å, 1 Dy at 2.78 Å
S ×4; neighbours 3 Cr at 2.37–2.39 Å, 1 Dy at 2.82 Å
S ×4; neighbours 3 Cr at 2.34–2.41 Å, 1 Dy at 2.81 Å
S ×4; neighbours 3 Cr at 2.40–2.41 Å, 1 Dy at 2.80 Å
S ×4; neighbours 3 Cr at 2.39–2.43 Å, 2 Dy at 2.77 Å
S ×4; neighbours 3 Cr at 2.41–2.51 Å, 2 Dy at 2.80–2.84 Å
S ×4; neighbours 3 Cr at 2.46–2.55 Å, 2 Dy at 2.78 Å
Volume 179.5 Å³ per formula unit, formation energy -1232 kJ/mol

### NaAl3Si3O11
Space group Cc (No. 9), 72 atoms in the conventional cell
Cell: a = 5.182 Å, b = 9.110 Å, c = 19.469 Å, β = 92.25 °
Na ×4; neighbours 5 O at 2.31–2.81 Å
Al ×4; neighbours 5 O at 1.68–2.00 Å
Al ×4; neighbours 5 O at 1.68–2.01 Å
Al ×4; neighbours 4 O at 1.74–1.76 Å
Si ×4; neighbours 4 O at 1.59–1.64 Å
Si ×4; neighbours 4 O at 1.61–1.65 Å
Si ×4; neighbours 4 O at 1.61–1.64 Å
O ×4; neighbours 1 Si at 1.62 Å, 1 Al at 1.75 Å, 1 Na at 2.36 Å
O ×4; neighbours 2 Si at 1.63 Å, 1 Na at 2.81 Å
O ×4; neighbours 3 Al at 1.74–1.84 Å
O ×4; neighbours 1 Si at 1.59 Å, 2 Al at 1.83–2.00 Å
O ×4; neighbours 1 Si at 1.65 Å, 2 Al at 1.82–1.91 Å
O ×4; neighbours 1 Si at 1.61 Å, 2 Al at 1.83–2.01 Å
O ×4; neighbours 1 Si at 1.61 Å, 1 Al at 1.74 Å, 1 Na at 2.39 Å
O ×4; neighbours 2 Si at 1.61 Å
O ×4; neighbours 2 Al at 1.68 Å
O ×4; neighbours 1 Si at 1.62 Å, 1 Al at 1.76 Å, 1 Na at 2.31 Å
O ×4; neighbours 2 Si at 1.64 Å, 1 Na at 2.41 Å
Volume 229.6 Å³ per formula unit, formation energy -5592 kJ/mol

### Zn5MnB2O10
Space group Pmc2_1 (No. 26), 36 atoms in the conventional cell
Cell: a = 3.027 Å, b = 9.380 Å, c = 12.192 Å
Mn ×2; neighbours 6 O at 1.94–2.00 Å
Zn ×2; neighbours 6 O at 1.85–2.32 Å
Zn ×2; neighbours 6 O at 2.00–2.15 Å
Zn ×2; neighbours 6 O at 1.91–2.26 Å
Zn ×2; neighbours 4 O at 1.95–2.07 Å
Zn ×2; neighbours 6 O at 2.00–2.15 Å
B ×2; neighbours 3 O at 1.36–1.40 Å
B ×2; neighbours 3 O at 1.35–1.41 Å
O ×2; neighbours 1 B at 1.40 Å, 3 Zn at 2.01–2.11 Å
O ×2; neighbours 1 B at 1.35 Å, 3 Zn at 2.07–2.15 Å
O ×2; neighbours 4 Zn at 1.85–2.00 Å
O ×2; neighbours 2 Mn at 1.94 Å, 2 Zn at 2.09–2.11 Å
O ×2; neighbours 1 B at 1.37 Å, 3 Zn at 2.08 Å
O ×2; neighbours 1 B at 1.40 Å, 1 Mn at 1.96 Å, 2 Zn at 2.32 Å
O ×2; neighbours 1 B at 1.36 Å, 3 Zn at 2.08–2.15 Å
O ×2; neighbours 1 B at 1.41 Å, 1 Mn at 2.00 Å, 2 Zn at 2.26 Å
O ×2; neighbours 5 Zn at 1.95–2.15 Å
O ×2; neighbours 2 Mn at 1.95 Å, 1 Zn at 2.07 Å
Volume 173.1 Å³ per formula unit, formation energy -3525 kJ/mol

### K2NiN4O12
Space group Cc (No. 9), 76 atoms in the conventional cell
Cell: a = 16.644 Å, b = 6.933 Å, c = 8.984 Å, β = 98.87 °
K ×4; neighbours 12 O at 2.71–3.36 Å
K ×4; neighbours 10 O at 2.70–3.30 Å
Ni ×4; neighbours 6 O at 2.03–2.12 Å
N ×4; neighbours 3 O at 1.22–1.27 Å
N ×4; neighbours 3 O at 1.23–1.29 Å
N ×4; neighbours 3 O at 1.24–1.27 Å
N ×4; neighbours 3 O at 1.22–1.27 Å
O ×4; neighbours 1 N at 1.23 Å, 2 K at 2.80–3.12 Å
O ×4; neighbours 1 N at 1.29 Å, 1 Ni at 2.04 Å, 2 K at 2.85–3.16 Å
O ×4; neighbours 1 N at 1.22 Å, 2 K at 2.84–2.90 Å
O ×4; neighbours 1 N at 1.25 Å, 1 Ni at 2.04 Å, 1 K at 3.36 Å
O ×4; neighbours 1 N at 1.24 Å, 3 K at 2.86–3.30 Å
O ×4; neighbours 1 N at 1.27 Å, 1 Ni at 2.05 Å, 1 K at 3.06 Å
O ×4; neighbours 1 N at 1.27 Å, 1 Ni at 2.03 Å, 1 K at 2.71 Å
O ×4; neighbours 1 N at 1.27 Å, 1 Ni at 2.06 Å, 2 K at 2.79–3.22 Å
O ×4; neighbours 1 N at 1.23 Å, 2 K at 2.76–2.96 Å
O ×4; neighbours 1 N at 1.24 Å, 2 K at 2.70 Å
O ×4; neighbours 1 N at 1.27 Å, 1 Ni at 2.12 Å, 2 K at 2.89–2.97 Å
O ×4; neighbours 1 N at 1.22 Å, 2 K at 2.73–3.27 Å
Volume 256.0 Å³ per formula unit, formation energy -1454 kJ/mol